# Median bond lengths in relaxed crystals (calculated, from a machine-learned potential)

bond        neighbours  average length, median (Å)  average length, middle 80% (Å)  crystals  example
Pr(III)–Br  6           2.84                        2.84–2.85                       11        Rb2AgPrBr6

- Ru(III)–F: neighbours 6, average length, median 2.00 Å, average length, middle 80% 1.99–2.01 Å, crystals 21, example Rb3RuF6